# Relaxed crystal structure (computed, ±0.05 eV/atom)

### Mn5Fe5Si2C2
Space group Cmcm (No. 63), 56 atoms in the conventional cell
Cell: a = 10.101 Å, b = 7.995 Å, c = 7.432 Å
Mn ×16 at 0.1483 0.6616 0.4392; neighbours 1 C at 2.04 Å, 5 Fe at 2.55–2.75 Å, 3 Si at 2.60–2.70 Å, 6 Mn at 2.65–3.00 Å
Mn ×4 at 0.0000 0.5496 0.7500; neighbours 3 Fe at 2.49–3.21 Å, 2 Si at 2.53 Å, 2 C at 2.60 Å, 8 Mn at 2.66–2.89 Å
Fe ×8 at 0.1224 0.8205 0.7500; neighbours 2 C at 2.00 Å, 2 Si at 2.31–2.44 Å, 6 Fe at 2.35–3.42 Å, 5 Mn at 2.49–2.71 Å
Fe ×8 at 0.6234 0.5000 0.5000; neighbours 2 C at 2.00 Å, 2 Si at 2.35 Å, 7 Fe at 2.35–3.42 Å, 4 Mn at 2.68–2.75 Å
Fe ×4 at 0.0000 0.8512 0.2500; neighbours 2 C at 2.17 Å, 6 Fe at 2.53–2.90 Å, 5 Mn at 2.55–3.21 Å, 2 Si at 2.59 Å
Si ×8 at 0.7502 0.4199 0.2500; neighbours 5 Fe at 2.31–2.59 Å, 7 Mn at 2.53–2.70 Å
C ×8 at 0.0000 0.8078 0.5381; neighbours 5 Fe at 2.00–2.17 Å, 3 Mn at 2.04–2.60 Å
Volume 150.1 Å³ per formula unit, formation energy -0.133 eV/atom